## Crystal structures (computed, ±0.7 kcal/mol per atom)

### Sr2Cu2AlTiO7
Space group Cm (No. 8), 52 atoms in the conventional cell
Cell: a = 7.247 Å, b = 22.424 Å, c = 5.397 Å, β = 128.83 °
Sr ×4 at 0.8258 0.6090 0.0438; neighbours 7 O at 2.43–3.17 Å
Sr ×4 at 0.2885 0.3880 0.0105; neighbours 7 O at 2.30–3.22 Å
Ti ×2 at 0.3765 0.5000 0.5859; neighbours 4 O at 1.76–1.91 Å
Ti ×2 at 0.7430 0.5000 0.4272; neighbours 4 O at 1.75–1.93 Å
Al ×4 at 0.6519 0.2563 0.9701; neighbours 5 O at 1.83–2.08 Å
Cu ×4 at 0.2051 0.6978 0.4810; neighbours 4 O at 1.88–2.07 Å
Cu ×4 at 0.7139 0.3114 0.5100; neighbours 3 O at 1.88–2.46 Å
O ×2 at 0.6656 0.5000 0.0143; neighbours 2 Ti at 1.91 Å, 2 Sr at 2.67 Å
O ×2 at 0.4328 0.5000 0.2896; neighbours 2 Ti at 1.87 Å, 2 Sr at 2.77 Å
O ×4 at 0.8612 0.6985 0.3247; neighbours 1 Al at 1.83 Å, 2 Cu at 1.88–2.07 Å, 1 Sr at 2.43 Å
O ×4 at 0.0848 0.3166 0.0588; neighbours 1 Al at 1.85 Å, 2 Cu at 1.89–2.46 Å, 2 Sr at 2.30–2.47 Å
O ×4 at 0.5438 0.6841 0.6671; neighbours 1 Al at 1.86 Å, 2 Cu at 1.89–2.01 Å, 2 Sr at 2.44–3.22 Å
O ×4 at 0.3514 0.2834 0.9080; neighbours 1 Cu at 1.88 Å, 2 Al at 1.90–2.08 Å, 1 Sr at 2.52 Å
O ×4 at 0.2269 0.5670 0.5222; neighbours 1 Ti at 1.76 Å, 3 Sr at 2.57–3.22 Å
O ×4 at 0.8723 0.4336 0.6412; neighbours 1 Ti at 1.75 Å, 3 Sr at 2.56–3.17 Å
Volume 170.8 Å³ per formula unit, formation energy -744 kcal/mol

### CsRb2AlF6
Space group Fm-3m (No. 225), 40 atoms in the conventional cell
Cell: a = 9.075 Å
Cs ×4 at 0.0000 0.0000 0.0000; neighbours 6 F at 2.73 Å
Rb ×8 at 0.2500 0.2500 0.2500; neighbours 12 F at 3.24 Å
Al ×4 at 0.5000 0.5000 0.5000; neighbours 6 F at 1.80 Å
F ×24 at 0.6988 0.5000 0.5000; neighbours 1 Al at 1.80 Å, 1 Cs at 2.73 Å, 4 Rb at 3.24 Å
Volume 186.8 Å³ per formula unit, formation energy -782 kcal/mol
Same arrangement of atoms: CsRb2AuF6

### BaPt2S3
Space group P4_12_12 (No. 92), 24 atoms in the conventional cell
Cell: a = 6.737 Å, c = 12.325 Å
Ba ×4 at 0.1745 0.1745 0.0000; neighbours 7 S at 3.16–4.12 Å
Pt ×8 at 0.2497 0.5090 0.6246; neighbours 4 S at 2.28–2.34 Å
S ×8 at 0.7588 0.3364 0.4976; neighbours 2 Pt at 2.33 Å, 3 Ba at 3.16–3.47 Å
S ×4 at 0.7421 0.7421 0.0000; neighbours 4 Pt at 2.28 Å, 1 Ba at 4.12 Å
Volume 139.9 Å³ per formula unit, formation energy -148 kcal/mol

### Sr16V12O39
Space group P1 (No. 1), 67 atoms in the conventional cell
Cell: a = 7.647 Å, b = 8.585 Å, c = 14.236 Å, α = 93.52 °, β = 97.71 °, γ = 116.44 °
Sr: neighbours 9 to 12 O at 2.44–2.88 Å
V: neighbours 5 to 6 O at 1.70–2.07 Å
O: neighbours 1 to 2 V at 1.70–2.07 Å, 4 to 5 Sr at 2.44–2.88 Å
Volume 821.4 Å³ per formula unit, formation energy -4636 kcal/mol

### LiMnF3
Space group Pnna (No. 52), 20 atoms in the conventional cell
Cell: a = 5.302 Å, b = 4.877 Å, c = 8.726 Å
Li ×4 at 0.2500 0.5000 0.7043; neighbours 6 F at 1.88–2.23 Å
Mn ×4 at 0.7500 0.5000 0.9041; neighbours 6 F at 2.10–2.14 Å
F ×8 at 0.9096 0.7183 0.0928; neighbours 2 Li at 1.88–2.23 Å, 2 Mn at 2.10–2.14 Å
F ×4 at 0.4493 0.7500 0.2500; neighbours 2 Li at 2.05 Å, 2 Mn at 2.10 Å
Volume 56.4 Å³ per formula unit, formation energy -351 kcal/mol

### Fe3P2O10
Space group P2_1/c (No. 14), 30 atoms in the conventional cell
Cell: a = 7.303 Å, b = 7.177 Å, c = 7.314 Å, β = 118.36 °
Fe ×2 at 0.5000 0.5000 0.0000; neighbours 6 O at 1.80–2.03 Å
Fe ×4 at 0.2422 0.7773 0.7247; neighbours 6 O at 1.88–2.14 Å
P ×4 at 0.7542 0.6330 0.4937; neighbours 4 O at 1.51–1.55 Å
O ×4 at 0.7136 0.5079 0.3063; neighbours 1 P at 1.54 Å, 2 Fe at 2.03–2.10 Å
O ×4 at 0.7525 0.5165 0.6651; neighbours 1 P at 1.51 Å, 1 Fe at 1.89 Å
O ×4 at 0.5695 0.7289 0.9065; neighbours 1 P at 1.55 Å, 2 Fe at 1.94–2.14 Å
O ×4 at 0.9525 0.7569 0.0670; neighbours 1 P at 1.51 Å, 1 Fe at 1.88 Å
O ×4 at 0.3004 0.6435 0.0054; neighbours 3 Fe at 1.80–2.12 Å
Volume 168.7 Å³ per formula unit, formation energy -688 kcal/mol

## Crystal structures (±0.05 eV per atom)

### LiZnFeO3
Space group Imm2 (No. 44), 12 atoms in the conventional cell
Cell: a = 2.964 Å, b = 4.088 Å, c = 8.991 Å
Li ×2 at 0.5000 0.5000 0.5035; neighbours 6 O at 2.04–2.24 Å
Zn ×2 at 0.5000 0.5000 0.8382; neighbours 6 O at 2.05–2.13 Å
Fe ×2 at 0.0000 0.0000 0.6627; neighbours 6 O at 2.03–2.04 Å
O ×2 at 0.5000 0.0000 0.5089; neighbours 2 Fe at 2.03 Å, 2 Li at 2.04 Å, 2 Zn at 2.13 Å
O ×2 at 0.5000 0.0000 0.8172; neighbours 2 Fe at 2.03 Å, 2 Zn at 2.05 Å, 2 Li at 2.24 Å
O ×2 at 0.0000 0.5000 0.6695; neighbours 2 Fe at 2.04 Å, 2 Li at 2.10 Å, 2 Zn at 2.12 Å
Volume 54.5 Å³ per formula unit, formation energy -11.22 eV per formula unit

### KGaP2H2
Space group Pnma (No. 62), 24 atoms in the conventional cell
Cell: a = 11.885 Å, b = 5.290 Å, c = 7.431 Å
K ×4 at 0.2030 0.7500 0.7140; neighbours 4 H at 2.66–3.22 Å, 6 P at 3.28–3.44 Å
Ga ×4 at 0.9905 0.7500 0.1707; neighbours 2 H at 1.57–1.59 Å, 2 P at 2.41 Å
P ×8 at 0.0626 0.4615 0.3929; neighbours 2 P at 2.22–2.24 Å, 1 Ga at 2.41 Å, 3 K at 3.28–3.44 Å
H ×4 at 0.3580 0.7500 0.3590; neighbours 1 Ga at 1.59 Å, 3 K at 2.95–3.22 Å
H ×4 at 0.0683 0.7500 0.9997; neighbours 1 Ga at 1.57 Å, 1 K at 2.66 Å
Volume 116.8 Å³ per formula unit, formation energy -1.10 eV per formula unit

### LiVOF3
Space group Pc (No. 7), 24 atoms in the conventional cell
Cell: a = 5.340 Å, b = 5.047 Å, c = 12.609 Å, β = 113.47 °
Li ×2 at 0.9951 0.7580 0.7467; neighbours 3 F at 1.82–1.84 Å, 1 O at 2.00 Å
Li ×2 at 0.5038 0.7453 0.7426; neighbours 3 F at 1.82–1.87 Å, 1 O at 2.07 Å
V ×2 at 0.9778 0.0435 0.5080; neighbours 1 O at 1.63 Å, 5 F at 1.92–2.05 Å
V ×2 at 0.4767 0.5201 0.4842; neighbours 2 O at 1.62–2.03 Å, 4 F at 1.92–1.99 Å
O ×2 at 0.7540 0.2214 0.5333; neighbours 2 V at 1.63–2.03 Å
O ×2 at 0.3405 0.5830 0.8516; neighbours 1 V at 1.62 Å, 2 Li at 2.00–2.07 Å
F ×2 at 0.8423 0.8700 0.8467; neighbours 2 Li at 1.84–1.87 Å, 1 V at 1.92 Å
F ×2 at 0.7627 0.2758 0.9634; neighbours 2 V at 1.93–1.94 Å
F ×2 at 0.6679 0.6250 0.6496; neighbours 2 Li at 1.82 Å, 1 V at 1.99 Å
F ×2 at 0.2599 0.1672 0.9696; neighbours 2 V at 1.92–2.05 Å
F ×2 at 0.2486 0.3242 0.5437; neighbours 2 V at 1.94 Å
F ×2 at 0.1709 0.9034 0.6608; neighbours 2 Li at 1.84 Å, 1 V at 1.92 Å
Volume 77.9 Å³ per formula unit, formation energy -17.76 eV per formula unit

### MgMnF5
Space group P-1 (No. 2), 14 atoms in the conventional cell
Cell: a = 5.070 Å, b = 5.312 Å, c = 7.242 Å, α = 106.50 °, β = 97.04 °, γ = 109.44 °
Mg ×2 at 0.4679 0.7544 0.2779; neighbours 6 F at 1.93–2.17 Å
Mn ×1 at 0.0000 0.0000 0.0000; neighbours 6 F at 1.82–2.13 Å
Mn ×1 at 0.0000 0.5000 0.5000; neighbours 6 F at 1.83–2.10 Å
F ×2 at 0.8685 0.6038 0.7653; neighbours 1 Mg at 2.00 Å, 2 Mn at 2.10–2.13 Å
F ×2 at 0.2625 0.3845 0.6109; neighbours 1 Mn at 1.83 Å, 1 Mg at 1.95 Å
F ×2 at 0.7981 0.1119 0.8366; neighbours 1 Mn at 1.82 Å, 1 Mg at 1.93 Å
F ×2 at 0.3287 0.1839 0.9261; neighbours 1 Mn at 1.86 Å, 1 Mg at 1.94 Å
F ×2 at 0.2969 0.8447 0.5390; neighbours 1 Mn at 1.86 Å, 2 Mg at 2.01–2.17 Å
Volume 85.6 Å³ per formula unit, formation energy -22.34 eV per formula unit

### LiMn2F7
Space group P-1 (No. 2), 20 atoms in the conventional cell
Cell: a = 5.509 Å, b = 6.930 Å, c = 8.220 Å, α = 107.31 °, β = 100.15 °, γ = 108.98 °
Li ×2 at 0.5715 0.4315 0.7174; neighbours 4 F at 1.81–2.01 Å
Mn ×2 at 0.6239 0.0246 0.8305; neighbours 6 F at 1.78–2.32 Å
Mn ×2 at 0.9745 0.7969 0.6772; neighbours 6 F at 1.79–2.23 Å
F ×2 at 0.6285 0.2924 0.8710; neighbours 1 Mn at 1.78 Å, 1 Li at 1.85 Å
F ×2 at 0.2373 0.8967 0.9119; neighbours 3 Mn at 1.96–2.32 Å
F ×2 at 0.9638 0.0773 0.7579; neighbours 2 Mn at 1.88–2.02 Å
F ×2 at 0.6394 0.7532 0.7986; neighbours 2 Mn at 1.85–2.23 Å, 1 Li at 2.01 Å
F ×2 at 0.8980 0.5173 0.6546; neighbours 1 Mn at 1.79 Å, 1 Li at 1.92 Å
F ×2 at 0.2610 0.2811 0.5348; neighbours 1 Mn at 1.79 Å, 1 Li at 1.81 Å
F ×2 at 0.3388 0.9035 0.6235; neighbours 2 Mn at 1.85–2.08 Å
Volume 135.0 Å³ per formula unit, formation energy -27.31 eV per formula unit

### BaLaCl5
Space group P2_1/m (No. 11), 14 atoms in the conventional cell
Cell: a = 7.446 Å, b = 4.502 Å, c = 12.841 Å, β = 93.88 °
Ba ×2 at 0.0563 0.7500 0.8427; neighbours 8 Cl at 2.99–3.31 Å
La ×2 at 0.4406 0.2500 0.6530; neighbours 7 Cl at 2.75–2.94 Å
Cl ×2 at 0.0692 0.2500 0.6597; neighbours 1 La at 2.77 Å, 2 Ba at 3.26 Å
Cl ×2 at 0.1593 0.7500 0.0759; neighbours 3 Ba at 2.99–3.04 Å
Cl ×2 at 0.3215 0.7500 0.5203; neighbours 3 La at 2.92 Å
Cl ×2 at 0.3682 0.2500 0.8598; neighbours 1 La at 2.75 Å, 2 Ba at 3.23 Å
Cl ×2 at 0.3427 0.2500 0.2880; neighbours 2 La at 2.84 Å, 1 Ba at 3.31 Å
Volume 214.7 Å³ per formula unit, formation energy -19.23 eV per formula unit

### Mg14FeSiO16
Space group P1 (No. 1), 32 atoms in the conventional cell
Cell: a = 4.280 Å, b = 8.382 Å, c = 8.429 Å, α = 89.84 °, β = 89.99 °, γ = 89.92 °
Mg ×1 at 0.9945 0.0021 0.5018; neighbours 6 O at 2.03–2.14 Å
Mg ×1 at 0.9952 0.4992 0.4973; neighbours 6 O at 1.97–2.15 Å
Mg ×1 at 0.5004 0.7488 0.9999; neighbours 6 O at 2.06–2.16 Å
Mg ×1 at 0.4939 0.2526 0.9994; neighbours 6 O at 2.09–2.17 Å
Mg ×1 at 0.4949 0.7499 0.5003; neighbours 6 O at 2.09–2.14 Å
Mg ×1 at 0.4941 0.2506 0.4998; neighbours 6 O at 2.09–2.14 Å
Mg ×1 at 0.4944 0.9999 0.7513; neighbours 6 O at 2.10–2.14 Å
Mg ×1 at 0.4965 0.4996 0.7507; neighbours 6 O at 2.08–2.20 Å
Mg ×1 at 0.4946 0.0004 0.2488; neighbours 6 O at 2.10–2.14 Å
Mg ×1 at 0.4989 0.5001 0.2497; neighbours 6 O at 2.06–2.18 Å
Mg ×1 at 0.9958 0.7461 0.7435; neighbours 6 O at 2.05–2.22 Å
Mg ×1 at 0.9944 0.2546 0.7524; neighbours 6 O at 2.08–2.16 Å
Mg ×1 at 0.9956 0.7583 0.2585; neighbours 6 O at 2.02–2.15 Å
Mg ×1 at 0.9948 0.2441 0.2482; neighbours 6 O at 2.06–2.20 Å
Fe ×1 at 0.9947 0.9972 0.9987; neighbours 6 O at 1.96–2.19 Å
Si ×1 at 0.0194 0.5184 0.0217; neighbours 3 O at 1.64–1.91 Å
O ×1 at 0.9944 0.9968 0.7431; neighbours 5 Mg at 2.03–2.16 Å, 1 Fe at 2.15 Å
O ×1 at 0.9930 0.5016 0.7305; neighbours 5 Mg at 1.97–2.16 Å
O ×1 at 0.9946 0.9990 0.2583; neighbours 5 Mg at 2.02–2.14 Å, 1 Fe at 2.19 Å
O ×1 at 0.9926 0.5061 0.2477; neighbours 1 Si at 1.91 Å, 5 Mg at 2.10–2.20 Å
O ×1 at 0.4946 0.7478 0.7525; neighbours 6 Mg at 2.08–2.15 Å
O ×1 at 0.4932 0.2515 0.7519; neighbours 6 Mg at 2.08–2.15 Å
O ×1 at 0.4947 0.7492 0.2486; neighbours 6 Mg at 2.09–2.15 Å
O ×1 at 0.4933 0.2521 0.2472; neighbours 6 Mg at 2.08–2.15 Å
O ×1 at 0.4937 0.9944 0.0001; neighbours 4 Mg at 2.06–2.16 Å, 2 Fe at 2.14 Å
O ×1 at 0.6400 0.5010 0.0011; neighbours 1 Si at 1.64 Å, 4 Mg at 2.16–2.20 Å
O ×1 at 0.4946 0.0003 0.5000; neighbours 6 Mg at 2.10–2.14 Å
O ×1 at 0.4938 0.5003 0.4939; neighbours 6 Mg at 2.06–2.16 Å
O ×1 at 0.9964 0.7450 0.0068; neighbours 1 Si at 1.91 Å, 1 Fe at 2.12 Å, 4 Mg at 2.12–2.22 Å
O ×1 at 0.9903 0.2315 0.0020; neighbours 1 Fe at 1.96 Å, 4 Mg at 2.08–2.16 Å
O ×1 at 0.9949 0.7507 0.4982; neighbours 6 Mg at 2.02–2.14 Å
O ×1 at 0.9940 0.2506 0.4962; neighbours 6 Mg at 2.08–2.16 Å
Volume 302.4 Å³ per formula unit, formation energy -91.29 eV per formula unit

### CsC2N2I3
Space group Pmmn (No. 59), 16 atoms in the conventional cell, origin choice 2
Cell: a = 6.593 Å, b = 16.259 Å, c = 4.484 Å
Cs ×2 at 0.2500 0.7500 0.3428; neighbours 4 N at 3.13–3.41 Å, 8 I at 3.82–4.38 Å
C ×4 at 0.7500 0.0386 0.2173; neighbours 1 N at 1.16 Å, 1 I at 2.04 Å
I ×4 at 0.7500 0.5741 0.4199; neighbours 1 C at 2.04 Å, 1 I at 3.27 Å, 2 Cs at 4.38 Å
I ×2 at 0.7500 0.7500 0.7742; neighbours 2 I at 3.27 Å, 4 Cs at 3.82–4.17 Å
N ×4 at 0.2500 0.6037 0.8892; neighbours 1 C at 1.16 Å, 2 Cs at 3.13–3.41 Å
Volume 240.3 Å³ per formula unit, formation energy -0.31 eV per formula unit